## Crystal structures (calculated, machine-learned potential, ±0.05 eV per atom)

### Ba2MgMo4P8O28
Space group P1 (No. 1), 43 atoms in the conventional cell
Cell: a = 7.861 Å, b = 7.875 Å, c = 9.929 Å, α = 76.27 °, β = 77.76 °, γ = 83.95 °
Ba ×1; neighbours 11 O at 2.72–3.61 Å
Ba ×1; neighbours 11 O at 2.66–3.54 Å
Mg ×1; neighbours 5 O at 1.96–2.24 Å
Mo ×1; neighbours 5 O at 2.13–2.73 Å
Mo ×1; neighbours 5 O at 2.12–2.53 Å
Mo ×1; neighbours 6 O at 2.03–2.24 Å
Mo ×1; neighbours 6 O at 2.05–2.16 Å
P ×1; neighbours 4 O at 1.47–1.61 Å
P ×1; neighbours 4 O at 1.49–1.68 Å
P ×1; neighbours 4 O at 1.49–1.64 Å
P ×1; neighbours 4 O at 1.49–1.63 Å
P ×1; neighbours 4 O at 1.50–1.60 Å
P ×1; neighbours 4 O at 1.50–1.62 Å
P ×1; neighbours 4 O at 1.51–1.60 Å
P ×1; neighbours 4 O at 1.50–1.60 Å
O ×1; neighbours 1 P at 1.51 Å, 1 Mo at 2.13 Å, 1 Ba at 2.90 Å
O ×1; neighbours 1 P at 1.52 Å, 1 Mo at 2.19 Å, 1 Ba at 2.92 Å
O ×1; neighbours 1 P at 1.52 Å, 1 Mo at 2.16 Å, 1 Ba at 2.72 Å
O ×1; neighbours 1 P at 1.49 Å, 1 Mo at 2.16 Å, 1 Ba at 2.84 Å
O ×1; neighbours 1 P at 1.57 Å, 1 Mg at 1.96 Å, 1 Mo at 2.14 Å, 1 Ba at 3.54 Å
O ×1; neighbours 1 P at 1.51 Å, 1 Mo at 2.03 Å
O ×1; neighbours 1 P at 1.53 Å, 1 Mo at 2.08 Å, 1 Ba at 3.27 Å
O ×1; neighbours 1 P at 1.51 Å, 1 Mo at 2.16 Å, 1 Ba at 2.99 Å
O ×1; neighbours 1 P at 1.47 Å, 1 Ba at 2.83 Å
O ×1; neighbours 1 P at 1.49 Å, 1 Mo at 2.53 Å, 1 Ba at 2.73 Å
O ×1; neighbours 1 P at 1.49 Å, 1 Ba at 2.66 Å, 1 Mo at 2.73 Å
O ×1; neighbours 1 P at 1.52 Å, 1 Mg at 1.97 Å, 1 Ba at 2.94 Å
O ×1; neighbours 2 P at 1.60 Å, 1 Ba at 3.35 Å
O ×1; neighbours 2 P at 1.62–1.68 Å, 1 Mg at 2.24 Å
O ×1; neighbours 1 P at 1.54 Å, 1 Mg at 2.03 Å, 1 Mo at 2.24 Å
O ×1; neighbours 1 P at 1.51 Å, 1 Mo at 2.05 Å
O ×1; neighbours 1 P at 1.50 Å, 1 Mo at 2.08 Å, 1 Ba at 3.61 Å
O ×1; neighbours 1 P at 1.50 Å, 1 Mo at 2.05 Å
O ×1; neighbours 1 P at 1.51 Å, 1 Mo at 2.16 Å, 1 Ba at 3.00 Å
O ×1; neighbours 1 P at 1.53 Å, 1 Mo at 2.11 Å, 1 Ba at 2.87 Å
O ×1; neighbours 1 P at 1.51 Å, 1 Mo at 2.14 Å, 1 Ba at 2.92 Å
O ×1; neighbours 2 P at 1.60–1.64 Å, 1 Ba at 3.00 Å
O ×1; neighbours 1 P at 1.50 Å, 1 Mo at 2.12 Å, 1 Ba at 2.83 Å
O ×1; neighbours 1 P at 1.51 Å, 1 Mo at 2.13 Å, 1 Ba at 3.01 Å
O ×1; neighbours 1 P at 1.53 Å, 1 Mg at 2.08 Å, 1 Mo at 2.23 Å
O ×1; neighbours 1 P at 1.50 Å, 1 Mo at 2.13 Å, 1 Ba at 2.97 Å
O ×1; neighbours 2 P at 1.60–1.63 Å, 1 Ba at 3.00 Å
O ×1; neighbours 1 P at 1.54 Å, 1 Mo at 2.08 Å, 1 Ba at 2.85 Å
Volume 582.5 Å³ per formula unit, formation energy -102.95 eV per formula unit

### MgCo2La2O6
Space group P1 (No. 1), 11 atoms in the conventional cell
Cell: a = 5.392 Å, b = 5.682 Å, c = 5.785 Å, α = 62.87 °, β = 79.97 °, γ = 62.78 °
La ×1; neighbours 8 O at 2.36–3.12 Å
La ×1; neighbours 8 O at 2.38–3.20 Å
Mg ×1; neighbours 5 O at 1.97–2.30 Å
Co ×1; neighbours 6 O at 2.03–2.45 Å
Co ×1; neighbours 5 O at 1.98–2.42 Å
O ×1; neighbours 1 Mg at 2.00 Å, 2 Co at 2.08–2.45 Å, 2 La at 2.41–2.45 Å
O ×1; neighbours 1 Mg at 1.99 Å, 1 Co at 2.09 Å, 3 La at 2.38–3.00 Å
O ×1; neighbours 1 Mg at 1.97 Å, 2 Co at 2.03–2.42 Å, 3 La at 2.47–3.20 Å
O ×1; neighbours 2 Co at 1.99–2.38 Å, 1 Mg at 2.10 Å, 2 La at 2.45–2.49 Å
O ×1; neighbours 2 Co at 1.99–2.05 Å, 1 Mg at 2.30 Å, 3 La at 2.48–3.12 Å
O ×1; neighbours 2 Co at 1.98–2.10 Å, 3 La at 2.36–2.96 Å
Volume 140.1 Å³ per formula unit, formation energy -28.07 eV per formula unit

### KBiSe2
Space group P1 (No. 1), 4 atoms in the conventional cell
Cell: a = 4.234 Å, b = 4.669 Å, c = 6.523 Å, α = 91.30 °, β = 90.18 °, γ = 90.01 °
K ×1; neighbours 6 Se at 3.16–3.29 Å
Bi ×1; neighbours 5 Se at 2.56–3.57 Å
Se ×1; neighbours 4 Bi at 2.81–3.57 Å, 2 K at 3.26–3.29 Å
Se ×1; neighbours 1 Bi at 2.56 Å, 4 K at 3.16 Å
Volume 128.9 Å³ per formula unit, formation energy -2.87 eV per formula unit

### Ca3Tl
Space group Fm-3m (No. 225), 16 atoms in the conventional cell
Cell: a = 8.034 Å
Ca ×4; neighbours 8 Ca at 3.48 Å
Ca ×8; neighbours 4 Tl at 3.48 Å, 10 Ca at 3.48–4.02 Å
Tl ×4; neighbours 8 Ca at 3.48 Å
Volume 129.7 Å³ per formula unit, formation energy -0.74 eV per formula unit

### BaSrSi4
Space group C222_1 (No. 20), 24 atoms in the conventional cell
Cell: a = 9.287 Å, b = 9.369 Å, c = 6.598 Å
Ba ×4; neighbours 14 Si at 3.30–3.85 Å, 4 Sr at 4.03–4.06 Å, 2 Ba at 4.04 Å
Sr ×4; neighbours 8 Si at 3.25–3.35 Å, 4 Ba at 4.03–4.06 Å, 2 Sr at 4.03 Å
Si ×8; neighbours 3 Si at 2.39–2.41 Å, 2 Sr at 3.25–3.28 Å, 3 Ba at 3.30–3.85 Å
Si ×8; neighbours 3 Si at 2.41–2.43 Å, 2 Sr at 3.31–3.35 Å, 4 Ba at 3.33–3.85 Å
Volume 143.5 Å³ per formula unit, formation energy -2.42 eV per formula unit

### GdFe4Bi3O12
Space group Pm (No. 6), 20 atoms in the conventional cell
Cell: a = 5.381 Å, b = 7.734 Å, c = 5.625 Å, β = 90.14 °
Gd ×1; neighbours 9 O at 2.29–3.19 Å
Fe ×2; neighbours 6 O at 1.99–2.04 Å
Fe ×2; neighbours 6 O at 1.99–2.06 Å
Bi ×1; neighbours 8 O at 2.25–2.66 Å
Bi ×1; neighbours 8 O at 2.23–2.74 Å
Bi ×1; neighbours 8 O at 2.25–2.79 Å
O ×1; neighbours 2 Fe at 2.01 Å, 1 Bi at 2.25 Å, 1 Gd at 2.35 Å
O ×1; neighbours 2 Fe at 1.99 Å, 2 Gd at 2.29–3.19 Å, 1 Bi at 2.45 Å
O ×1; neighbours 2 Fe at 2.01 Å, 2 Bi at 2.25–2.54 Å
O ×1; neighbours 2 Fe at 2.03 Å, 2 Bi at 2.23–2.50 Å
O ×2; neighbours 2 Fe at 2.03–2.06 Å, 2 Bi at 2.29–2.72 Å, 1 Gd at 2.62 Å
O ×2; neighbours 2 Fe at 2.03 Å, 3 Bi at 2.27–2.74 Å
O ×2; neighbours 2 Fe at 1.99–2.03 Å, 1 Gd at 2.32 Å, 2 Bi at 2.66–2.71 Å
O ×2; neighbours 2 Fe at 2.02 Å, 2 Bi at 2.34–2.79 Å, 1 Gd at 2.49 Å
Volume 234.1 Å³ per formula unit, formation energy -35.56 eV per formula unit

### Rh2UO6
Space group P4_2/mnm (No. 136), 18 atoms in the conventional cell
Cell: a = 4.743 Å, c = 9.334 Å
U ×2; neighbours 6 O at 2.06–2.10 Å
Rh ×4; neighbours 6 O at 2.01–2.03 Å
O ×8; neighbours 2 Rh at 2.01–2.03 Å, 1 U at 2.06 Å
O ×4; neighbours 2 Rh at 2.02 Å, 1 U at 2.10 Å
Volume 105.0 Å³ per formula unit, formation energy -17.50 eV per formula unit

### MgSn8P4O18
Space group P1 (No. 1), 31 atoms in the conventional cell
Cell: a = 7.604 Å, b = 7.672 Å, c = 10.233 Å, α = 84.68 °, β = 80.84 °, γ = 69.18 °
Mg ×1; neighbours 4 O at 1.96–2.03 Å
Sn ×1; neighbours 2 O at 2.09 Å
Sn ×1; neighbours 3 O at 2.04–2.72 Å
Sn ×1; neighbours 3 O at 2.08–2.20 Å
Sn ×1; neighbours 3 O at 2.06–2.14 Å
Sn ×1; neighbours 3 O at 2.06–2.16 Å
Sn ×1; neighbours 3 O at 2.08–2.13 Å
Sn ×1; neighbours 3 O at 2.06–2.47 Å
Sn ×1; neighbours 2 O at 2.07–2.10 Å
P ×1; neighbours 4 O at 1.52–1.56 Å
P ×1; neighbours 4 O at 1.53–1.55 Å
P ×1; neighbours 4 O at 1.53 Å
P ×1; neighbours 4 O at 1.52–1.56 Å
O ×1; neighbours 1 P at 1.55 Å, 1 Mg at 2.03 Å, 1 Sn at 2.27 Å
O ×1; neighbours 1 P at 1.56 Å, 1 Mg at 2.03 Å, 1 Sn at 2.20 Å
O ×1; neighbours 1 P at 1.52 Å, 1 Sn at 2.09 Å
O ×1; neighbours 1 P at 1.54 Å, 1 Sn at 2.12 Å
O ×1; neighbours 1 P at 1.53 Å, 1 Sn at 2.08 Å
O ×1; neighbours 1 P at 1.54 Å, 2 Sn at 2.14–2.72 Å
O ×1; neighbours 1 P at 1.52 Å, 1 Sn at 2.07 Å
O ×1; neighbours 1 P at 1.53 Å, 1 Sn at 2.10 Å
O ×1; neighbours 1 Mg at 1.97 Å, 2 Sn at 2.04–2.08 Å
O ×1; neighbours 1 Mg at 1.96 Å, 2 Sn at 2.06–2.08 Å
O ×1; neighbours 1 P at 1.54 Å, 1 Sn at 2.07 Å
O ×1; neighbours 1 P at 1.52 Å, 1 Sn at 2.06 Å
O ×1; neighbours 1 P at 1.56 Å, 2 Sn at 2.16–2.47 Å
O ×1; neighbours 1 P at 1.54 Å, 1 Sn at 2.06 Å
O ×1; neighbours 1 P at 1.54 Å, 1 Sn at 2.13 Å
O ×1; neighbours 1 P at 1.53 Å, 1 Sn at 2.10 Å
O ×1; neighbours 1 P at 1.53 Å, 1 Sn at 2.10 Å
O ×1; neighbours 1 P at 1.53 Å, 1 Sn at 2.07 Å
Volume 550.5 Å³ per formula unit, formation energy -60.70 eV per formula unit

## Crystal structure (±1.2 kcal/mol per atom)

Ba3Mo
Space group Fm-3m (No. 225), 16 atoms in the conventional cell
Cell: a = 8.623 Å
Ba ×8 at 0.2500 0.2500 0.2500
Ba ×4 at 0.0000 0.5000 0.0000
Mo ×4 at 0.5000 0.0000 0.5000
Volume 160.3 Å³ per formula unit, formation energy 87 kcal/mol
Same arrangement of atoms: LiZn3, Yb3W, Tc3Sn, WAg3